# Relaxed crystal structure (calculated, ±0.7 kcal/mol per atom)

### K3GeSe3
Space group C2/m (No. 12), 28 atoms in the conventional cell
Cell: a = 8.981 Å, b = 12.744 Å, c = 8.356 Å, β = 116.62 °
K ×4 at 0.2500 0.7500 0.0000
K ×4 at 0.2112 0.0000 0.6813
K ×4 at 0.5000 0.8379 0.5000
Ge ×4 at 0.1161 0.0000 0.1514
Se ×4 at 0.3711 0.0000 0.1329
Se ×8 at 0.5986 0.6511 0.3034
Volume 213.7 Å³ per formula unit, formation energy -187 kcal/mol